# Crystal structure (computed, machine-learned potential, ±0.03 eV per atom)

### MgWOF4
Space group C2 (No. 5), 14 atoms in the conventional cell
Cell: a = 9.848 Å, b = 3.765 Å, c = 6.601 Å, β = 129.57 °
Mg ×2 at 0.5000 0.0716 0.0000; neighbours 4 F at 1.87–1.95 Å
W ×2 at 0.5000 0.4602 0.5000; neighbours 2 O at 1.88 Å, 4 F at 2.03–2.06 Å
O ×2 at 0.5000 0.9601 0.5000; neighbours 2 W at 1.88 Å
F ×4 at 0.7341 0.9558 0.2776; neighbours 1 Mg at 1.87 Å, 1 W at 2.03 Å
F ×4 at 0.5316 0.4619 0.8392; neighbours 1 Mg at 1.95 Å, 1 W at 2.06 Å
Volume 94.3 Å³ per formula unit, formation energy -19.63 eV per formula unit

* * *

# Crystal structures (±3 kJ/mol per atom)

MgPbF6
Space group R-3 (No. 148), 24 atoms in the conventional cell
Cell: a = 5.156 Å, c = 14.019 Å
Mg ×3; neighbours 6 F at 1.97 Å
Pb ×3; neighbours 6 F at 2.04 Å
F ×18; neighbours 1 Mg at 1.97 Å, 1 Pb at 2.04 Å
Volume 107.6 Å³ per formula unit, formation energy -2060 kJ/mol

MgPdF6
Space group R-3 (No. 148), 24 atoms in the conventional cell
Cell: a = 4.912 Å, c = 13.445 Å
Mg ×3; neighbours 6 F at 1.98 Å
Pd ×3; neighbours 6 F at 1.89 Å
F ×18; neighbours 1 Pd at 1.89 Å, 1 Mg at 1.98 Å
Volume 93.7 Å³ per formula unit, formation energy -1721 kJ/mol

MgSb2F12
Space group C2 (No. 5), 30 atoms in the conventional cell
Cell: a = 9.541 Å, b = 8.540 Å, c = 5.096 Å, β = 98.57 °
Mg ×2; neighbours 6 F at 1.95–2.03 Å
Sb ×4; neighbours 6 F at 1.84–1.94 Å
F ×4; neighbours 1 Sb at 1.84 Å
F ×4; neighbours 1 Sb at 1.84 Å
F ×4; neighbours 1 Sb at 1.94 Å, 1 Mg at 2.02 Å
F ×4; neighbours 1 Sb at 1.92 Å, 1 Mg at 1.95 Å
F ×4; neighbours 1 Sb at 1.85 Å
F ×4; neighbours 1 Sb at 1.93 Å, 1 Mg at 2.03 Å
Volume 205.3 Å³ per formula unit, formation energy -3881 kJ/mol

MgSbF6
Space group R-3 (No. 148), 24 atoms in the conventional cell
Cell: a = 5.218 Å, c = 13.968 Å
Mg ×3; neighbours 6 F at 1.98 Å
Sb ×3; neighbours 6 F at 2.02 Å
F ×18; neighbours 1 Mg at 1.98 Å, 1 Sb at 2.02 Å
Volume 109.8 Å³ per formula unit, formation energy -2136 kJ/mol